Relaxed crystal structures (computed, ±0.05 eV/atom)

### LiLa2Os
Space group Fm-3m (No. 225), 16 atoms in the conventional cell
Cell: a = 7.244 Å
Li ×4 at 0.5000 0.5000 0.5000
La ×8 at 0.7500 0.7500 0.2500
Os ×4 at 0.0000 0.0000 0.0000
Volume 95.0 Å³ per formula unit, formation energy 0.041 eV/atom
Same arrangement of atoms: Nd2RuZn

### Li2LaPb
Space group Fm-3m (No. 225), 16 atoms in the conventional cell
Cell: a = 7.003 Å
Li ×8 at 0.7500 0.7500 0.2500
La ×4 at 0.5000 0.5000 0.5000
Pb ×4 at 0.5000 0.0000 0.5000
Volume 85.8 Å³ per formula unit, formation energy -0.457 eV/atom
Same arrangement of atoms: MgDyZn2, PmAu2Zn, ThAu2In

### LiLa2Ru
Space group Fm-3m (No. 225), 16 atoms in the conventional cell
Cell: a = 7.265 Å
Li ×4 at 0.5000 0.5000 0.5000
La ×8 at 0.7500 0.7500 0.2500
Ru ×4 at 0.5000 0.0000 0.5000
Volume 95.8 Å³ per formula unit, formation energy -0.046 eV/atom

### Li3LaSb2
Space group P-3m1 (No. 164), 6 atoms in the conventional cell
Cell: a = 4.597 Å, c = 7.396 Å
Li ×1 at 0.0000 0.0000 0.5000
Li ×2 at 0.6667 0.3333 0.3564
La ×1 at 0.0000 0.0000 0.0000
Sb ×2 at 0.3333 0.6667 0.2587
Volume 135.4 Å³ per formula unit, formation energy -1.000 eV/atom
Same arrangement of atoms: Li3GdBi2, Li3NdSb2, Li3CeSb2, Li3LaBi2

### LiLaSn2
Space group Cmcm (No. 63), 16 atoms in the conventional cell
Cell: a = 4.539 Å, b = 19.088 Å, c = 4.476 Å
Li ×4 at 0.0000 0.3244 0.7500
La ×4 at 0.0000 0.1067 0.7500
Sn ×4 at 0.0000 0.4562 0.7500
Sn ×4 at 0.5000 0.2507 0.7500
Volume 97.0 Å³ per formula unit, formation energy -0.736 eV/atom

### Li2LaSn
Space group Fm-3m (No. 225), 16 atoms in the conventional cell
Cell: a = 6.948 Å
Li ×8 at 0.2500 0.2500 0.7500
La ×4 at 0.0000 0.0000 0.0000
Sn ×4 at 0.5000 0.5000 0.5000
Volume 83.9 Å³ per formula unit, formation energy -0.545 eV/atom
Same arrangement of atoms: Li2PmAl, CeAgAu2

* * *

Relaxed crystal structure (±0.05 eV per atom)

### La3Lu
Space group I4/mmm (No. 139), 8 atoms in the conventional cell
Cell: a = 5.194 Å, c = 10.393 Å
La ×4 at 0.0000 0.5000 0.2500
La ×2 at 0.0000 0.0000 0.5000
Lu ×2 at 0.0000 0.0000 0.0000
Volume 140.2 Å³ per formula unit, formation energy 0.12 eV per formula unit